Crystal structures (calculated, from a machine-learned potential, ±0.05 eV/atom)

CaMgSmNbO6
Space group Pc (No. 7), 20 atoms in the conventional cell
Cell: a = 5.428 Å, b = 5.630 Å, c = 9.443 Å, β = 124.81 °
Ca ×2 at 0.7377 0.6990 0.2497; neighbours 8 O at 2.32–2.74 Å
Sm ×2 at 0.2668 0.8100 0.7532; neighbours 9 O at 2.29–3.24 Å
Mg ×2 at 0.5019 0.7467 0.5004; neighbours 6 O at 2.06–2.10 Å
Nb ×2 at 0.0016 0.2559 0.5010; neighbours 6 O at 1.97–2.00 Å
O ×2 at 0.2425 0.4523 0.0546; neighbours 1 Nb at 1.98 Å, 1 Mg at 2.08 Å, 1 Sm at 2.33 Å, 2 Ca at 2.63–2.74 Å
O ×2 at 0.7509 0.0352 0.9471; neighbours 1 Nb at 2.00 Å, 1 Mg at 2.09 Å, 1 Ca at 2.36 Å, 2 Sm at 2.52–2.78 Å
O ×2 at 0.6511 0.4433 0.4484; neighbours 1 Nb at 1.97 Å, 1 Mg at 2.07 Å, 1 Sm at 2.32 Å, 2 Ca at 2.61–2.73 Å
O ×2 at 0.3379 0.0545 0.5459; neighbours 1 Nb at 1.98 Å, 1 Mg at 2.10 Å, 1 Ca at 2.36 Å, 2 Sm at 2.60–2.67 Å
O ×2 at 0.8584 0.2849 0.2552; neighbours 1 Nb at 1.99 Å, 1 Mg at 2.06 Å, 2 Sm at 2.29–3.24 Å, 1 Ca at 2.41 Å
O ×2 at 0.1514 0.2165 0.7446; neighbours 1 Nb at 1.97 Å, 1 Mg at 2.06 Å, 1 Ca at 2.32 Å, 1 Sm at 2.36 Å
Volume 118.5 Å³ per formula unit, formation energy -3.360 eV/atom

RbH3S2O8
Space group P2_1/c (No. 14), 56 atoms in the conventional cell
Cell: a = 7.241 Å, b = 12.311 Å, c = 7.828 Å, β = 93.96 °
Rb ×4 at 0.2799 0.9376 0.8415; neighbours 12 O at 2.90–3.72 Å
H ×4 at 0.4007 0.2545 0.3914; neighbours 1 O at 0.99 Å
H ×4 at 0.9752 0.6533 0.7614; neighbours 1 O at 1.02 Å
H ×4 at 0.1729 0.4541 0.8958; neighbours 1 O at 1.00 Å
S ×4 at 0.2476 0.1971 0.1705; neighbours 4 O at 1.45–1.56 Å
S ×4 at 0.2560 0.6110 0.8277; neighbours 4 O at 1.42–1.55 Å
O ×4 at 0.1049 0.1316 0.2420; neighbours 1 S at 1.45 Å, 1 Rb at 2.94 Å
O ×4 at 0.3208 0.1491 0.0201; neighbours 1 S at 1.45 Å, 2 Rb at 2.96–3.20 Å
O ×4 at 0.1888 0.3092 0.1429; neighbours 1 S at 1.46 Å, 1 Rb at 3.52 Å
O ×4 at 0.4181 0.1980 0.3035; neighbours 1 H at 0.99 Å, 1 S at 1.56 Å, 1 Rb at 3.03 Å
O ×4 at 0.2835 0.7077 0.9253; neighbours 1 S at 1.42 Å, 2 Rb at 2.90–3.72 Å
O ×4 at 0.3987 0.5722 0.7271; neighbours 1 S at 1.42 Å, 2 Rb at 2.94–3.08 Å
O ×4 at 0.0825 0.6200 0.7026; neighbours 1 H at 1.02 Å, 1 S at 1.54 Å, 2 Rb at 3.33–3.45 Å
O ×4 at 0.2049 0.5230 0.9584; neighbours 1 H at 1.00 Å, 1 S at 1.55 Å, 1 Rb at 3.05 Å
Volume 174.0 Å³ per formula unit, formation energy -1.537 eV/atom

CH4B2
Space group P2_1/c (No. 14), 56 atoms in the conventional cell
Cell: a = 5.699 Å, b = 10.285 Å, c = 9.911 Å, β = 119.54 °
B ×4 at 0.5660 0.8779 0.2055; neighbours 1 H at 1.18 Å, 3 B at 1.72–1.78 Å, 2 C at 1.75 Å
B ×4 at 0.8712 0.8081 0.3330; neighbours 3 H at 1.18–1.33 Å, 3 B at 1.72–1.78 Å
B ×4 at 0.8632 0.5667 0.7073; neighbours 2 H at 1.18–1.32 Å, 1 C at 1.52 Å, 2 B at 1.78 Å
B ×4 at 0.6728 0.6222 0.9069; neighbours 2 H at 1.18–1.31 Å, 1 C at 1.52 Å, 2 B at 1.77 Å
H ×4 at 0.0579 0.6093 0.8410; neighbours 2 B at 1.32–1.33 Å
H ×4 at 0.9323 0.6461 0.9725; neighbours 2 B at 1.31–1.33 Å
H ×4 at 0.9294 0.5773 0.6119; neighbours 1 B at 1.18 Å
H ×4 at 0.5821 0.6783 0.9749; neighbours 1 B at 1.18 Å
H ×4 at 0.9481 0.8000 0.8440; neighbours 1 B at 1.18 Å
H ×4 at 0.3681 0.6665 0.6022; neighbours 1 B at 1.18 Å
H ×4 at 0.4145 0.0616 0.3125; neighbours 1 C at 1.08 Å
H ×4 at 0.5859 0.1116 0.1342; neighbours 1 C at 1.08 Å
C ×4 at 0.5870 0.0080 0.3242; neighbours 1 H at 1.08 Å, 1 C at 1.42 Å, 2 B at 1.52–1.75 Å
C ×4 at 0.6859 0.0367 0.2210; neighbours 1 H at 1.08 Å, 1 C at 1.42 Å, 2 B at 1.52–1.75 Å
Volume 63.2 Å³ per formula unit, formation energy -0.017 eV/atom

Rb2NaMoF6
Space group Fm-3m (No. 225), 40 atoms in the conventional cell
Cell: a = 8.555 Å
Rb ×8 at 0.7500 0.7500 0.2500; neighbours 12 F at 3.03 Å
Na ×4 at 0.0000 0.0000 0.0000; neighbours 6 F at 2.24 Å
Mo ×4 at 0.0000 0.5000 0.0000; neighbours 6 F at 2.04 Å
F ×24 at 0.0000 0.0000 0.2614; neighbours 1 Mo at 2.04 Å, 1 Na at 2.24 Å, 4 Rb at 3.03 Å
Volume 156.6 Å³ per formula unit, formation energy -2.881 eV/atom

MgPr2Se4
Space group I-42d (No. 122), 28 atoms in the conventional cell
Cell: a = 8.582 Å, c = 9.123 Å
Pr ×8 at 0.7500 0.6245 0.3750; neighbours 8 Se at 2.88–3.22 Å
Mg ×4 at 0.5000 0.5000 0.0000; neighbours 4 Se at 2.73 Å
Se ×16 at 0.6955 0.5697 0.6943; neighbours 1 Mg at 2.73 Å, 4 Pr at 2.88–3.22 Å
Volume 168.0 Å³ per formula unit, formation energy -1.944 eV/atom

InHSeO4
Space group P-1 (No. 2), 28 atoms in the conventional cell
Cell: a = 5.632 Å, b = 7.958 Å, c = 8.078 Å, α = 87.98 °, β = 79.69 °, γ = 83.21 °
In ×2 at 0.8079 0.6856 0.4849; neighbours 6 O at 2.07–2.21 Å
In ×2 at 0.3894 0.9771 0.8148; neighbours 6 O at 2.08–2.21 Å
H ×2 at 0.6579 0.2425 0.3921; neighbours 1 O at 0.97 Å
H ×2 at 0.9840 0.0758 0.6952; neighbours 1 O at 0.97 Å
Se ×2 at 0.3982 0.6411 0.2333; neighbours 3 O at 1.68–1.74 Å
Se ×2 at 0.9270 0.7272 0.8828; neighbours 3 O at 1.67–1.75 Å
O ×2 at 0.0253 0.2157 0.3216; neighbours 1 Se at 1.68 Å, 1 In at 2.17 Å
O ×2 at 0.6538 0.5641 0.3020; neighbours 1 Se at 1.68 Å, 1 In at 2.15 Å
O ×2 at 0.4912 0.7837 0.6399; neighbours 1 H at 0.97 Å, 2 In at 2.07 Å
O ×2 at 0.1396 0.8162 0.9565; neighbours 1 Se at 1.67 Å, 1 In at 2.16 Å
O ×2 at 0.8575 0.8850 0.3153; neighbours 1 H at 0.97 Å, 2 In at 2.07 Å
O ×2 at 0.1743 0.5631 0.3843; neighbours 1 Se at 1.74 Å, 2 In at 2.20 Å
O ×2 at 0.6672 0.8640 0.9600; neighbours 1 Se at 1.75 Å, 2 In at 2.21 Å
O ×2 at 0.6413 0.1553 0.7066; neighbours 1 Se at 1.69 Å, 1 In at 2.18 Å
Volume 88.4 Å³ per formula unit, formation energy -1.350 eV/atom